Relaxed crystal structure (calculated, ±0.7 kcal/mol per atom)

### Nb3S4
Space group P6_3/m (No. 176), 14 atoms in the conventional cell
Cell: a = 9.570 Å, c = 3.356 Å
Nb ×6 at 0.5147 0.8867 0.7500
S ×6 at 0.6549 0.7132 0.7500
S ×2 at 0.3333 0.6667 0.2500
Volume 133.1 Å³ per formula unit, formation energy -207 kcal/mol
Same arrangement of atoms: Nb3Se4, V3S4